Relaxed crystal structures (computed, machine-learned potential, ±5 kJ/mol per atom)

SrSn2H10Br6O5
Space group C2/c (No. 15), 96 atoms in the conventional cell
Cell: a = 15.002 Å, b = 12.208 Å, c = 9.270 Å, β = 110.80 °
Sr ×4 at 0.5000 0.4844 0.2500; neighbours 7 O at 2.50–2.75 Å, 2 Br at 3.17 Å
Sn ×8 at 0.6287 0.1104 0.9596; neighbours 6 Br at 2.73–3.49 Å
H ×8 at 0.7816 0.9632 0.2158; neighbours 1 O at 0.97 Å
H ×8 at 0.8076 0.8446 0.1955; neighbours 1 O at 0.97 Å
H ×8 at 0.4487 0.6637 0.4539; neighbours 1 O at 0.97 Å
H ×8 at 0.8605 0.0923 0.4173; neighbours 1 O at 0.97 Å
H ×8 at 0.4461 0.2309 0.2312; neighbours 1 O at 0.97 Å
Br ×8 at 0.6910 0.1313 0.2819; neighbours 1 Sn at 2.81 Å
Br ×8 at 0.4384 0.1342 0.9129; neighbours 3 Sn at 2.75–3.49 Å
Br ×8 at 0.6399 0.3331 0.9507; neighbours 2 Sn at 2.73–3.34 Å, 1 Sr at 3.17 Å
O ×8 at 0.8247 0.9196 0.1833; neighbours 2 H at 0.97 Å, 1 Sr at 2.60 Å
O ×8 at 0.4294 0.5875 0.4498; neighbours 2 H at 0.97 Å, 2 Sr at 2.74 Å
O ×4 at 0.5000 0.2796 0.2500; neighbours 2 H at 0.97 Å, 1 Sr at 2.50 Å
Volume 396.8 Å³ per formula unit, formation energy -2836 kJ/mol

Na14La4Y4Si7S5O48
Space group P1 (No. 1), 246 atoms in the conventional cell
Cell: a = 9.338 Å, b = 15.726 Å, c = 22.463 Å, α = 89.85 °, β = 89.72 °, γ = 89.72 °
Na: neighbours 5 to 9 O at 2.17–3.05 Å
La: neighbours 7 to 9 O at 2.29–3.32 Å
Y: neighbours 6 to 7 O at 2.09–3.06 Å
Si: neighbours 4 O at 1.60–1.67 Å
S: neighbours 4 O at 1.45–1.51 Å
O: neighbours 0 to 1 Si at 1.60–1.67 Å, 0 to 2 Y at 2.09–3.06 Å, 0 to 4 Na at 2.17–3.05 Å, 0 to 2 La at 2.29–3.32 Å, 0 to 1 S at 1.45–1.51 Å
Volume 1099.5 Å³ per formula unit, formation energy -22046 kJ/mol

La3SmCr2V2O12
Space group Pmm2 (No. 25), 20 atoms in the conventional cell
Cell: a = 3.915 Å, b = 7.666 Å, c = 7.732 Å
La ×1 at 0.0000 0.5000 0.7503; neighbours 12 O at 2.49–3.08 Å
La ×1 at 0.0000 0.5000 0.2543; neighbours 12 O at 2.49–3.06 Å
La ×1 at 0.0000 0.0000 0.2495; neighbours 12 O at 2.47–3.02 Å
Sm ×1 at 0.0000 0.0000 0.7380; neighbours 12 O at 2.44–3.13 Å
V ×2 at 0.5000 0.2474 0.9982; neighbours 6 O at 1.94–2.01 Å
Cr ×2 at 0.5000 0.2480 0.5016; neighbours 6 O at 1.95–1.97 Å
O ×1 at 0.5000 0.5000 0.9494; neighbours 2 V at 1.97 Å, 4 La at 2.49–3.06 Å
O ×1 at 0.5000 0.5000 0.5522; neighbours 2 Cr at 1.97 Å, 4 La at 2.49–3.02 Å
O ×1 at 0.5000 0.0000 0.0538; neighbours 2 V at 1.94 Å, 2 La at 2.47 Å, 2 Sm at 3.13 Å
O ×1 at 0.5000 0.0000 0.4476; neighbours 2 Cr at 1.95 Å, 2 La at 2.49 Å, 2 Sm at 2.98 Å
O ×2 at 0.5000 0.1895 0.7470; neighbours 1 Cr at 1.95 Å, 1 V at 1.99 Å, 2 Sm at 2.44 Å, 2 La at 3.08 Å
O ×2 at 0.5000 0.2999 0.2533; neighbours 1 Cr at 1.96 Å, 1 V at 2.01 Å, 4 La at 2.49–3.02 Å
O ×2 at 0.0000 0.2488 0.9970; neighbours 2 V at 1.96 Å, 3 La at 2.71–2.77 Å, 1 Sm at 2.77 Å
O ×2 at 0.0000 0.2459 0.5054; neighbours 2 Cr at 1.96 Å, 1 Sm at 2.61 Å, 3 La at 2.72–2.75 Å
Volume 232.1 Å³ per formula unit, formation energy -6122 kJ/mol

K9Mo48S56
Space group P1 (No. 1), 113 atoms in the conventional cell
Cell: a = 9.800 Å, b = 11.090 Å, c = 23.942 Å, α = 82.25 °, β = 85.99 °, γ = 65.05 °
K: neighbours 7 to 8 S at 2.78–4.02 Å
Mo: neighbours 3 to 6 S at 2.31–3.23 Å, 1 to 6 Mo at 2.20–2.89 Å
S: neighbours 3 to 8 Mo at 2.31–3.23 Å, 0 to 3 K at 2.78–4.02 Å
Volume 2337.2 Å³ per formula unit, formation energy -5453 kJ/mol

---

Relaxed crystal structures (±0.05 eV per atom)

### MgEu2Ti2O6
Space group P1 (No. 1), 11 atoms in the conventional cell
Cell: a = 5.406 Å, b = 5.622 Å, c = 6.080 Å, α = 113.58 °, β = 113.86 °, γ = 90.77 °
Eu ×1; neighbours 6 O at 2.41–2.66 Å
Eu ×1; neighbours 7 O at 2.49–2.91 Å
Mg ×1; neighbours 5 O at 1.96–2.15 Å
Ti ×1; neighbours 5 O at 1.82–2.09 Å
Ti ×1; neighbours 5 O at 1.81–2.16 Å
O ×1; neighbours 1 Mg at 2.07 Å, 2 Ti at 2.07 Å, 2 Eu at 2.50–2.59 Å
O ×1; neighbours 1 Mg at 1.96 Å, 2 Ti at 2.06–2.09 Å, 2 Eu at 2.49–2.53 Å
O ×1; neighbours 1 Mg at 2.02 Å, 2 Ti at 2.08–2.16 Å, 2 Eu at 2.41–2.52 Å
O ×1; neighbours 1 Mg at 1.98 Å, 2 Ti at 2.05–2.09 Å, 2 Eu at 2.57–2.75 Å
O ×1; neighbours 1 Ti at 1.81 Å, 1 Mg at 2.15 Å, 2 Eu at 2.43–2.77 Å
O ×1; neighbours 1 Ti at 1.82 Å, 3 Eu at 2.54–2.91 Å
Volume 151.5 Å³ per formula unit, formation energy -32.20 eV per formula unit

### Ti2WAl
Space group Fm-3m (No. 225), 16 atoms in the conventional cell
Cell: a = 6.335 Å
Ti ×8; neighbours 4 W at 2.74 Å, 4 Al at 2.74 Å, 6 Ti at 3.17 Å
Al ×4; neighbours 8 Ti at 2.74 Å, 6 W at 3.17 Å
W ×4; neighbours 8 Ti at 2.74 Å, 6 Al at 3.17 Å
Volume 63.6 Å³ per formula unit, formation energy -0.79 eV per formula unit
Same arrangement of atoms: WMnTc2, VTc2Ga, Nb2ReCu, RhAgCd2

### Li2SnPb
Space group R3m (No. 160), 12 atoms in the conventional cell
Cell: a = 4.874 Å, c = 11.942 Å
Li ×3; neighbours 4 Pb at 2.98 Å, 4 Sn at 2.98 Å
Li ×3; neighbours 4 Pb at 2.98 Å, 4 Sn at 2.98 Å
Sn ×3; neighbours 8 Li at 2.98–2.99 Å, 6 Pb at 3.44–3.46 Å
Pb ×3; neighbours 8 Li at 2.98–3.00 Å, 6 Sn at 3.44–3.46 Å
Volume 81.9 Å³ per formula unit, formation energy -1.20 eV per formula unit

### CdPbO6
Space group Pn-3 (No. 201), 32 atoms in the conventional cell
Cell: a = 7.653 Å
Cd ×4; neighbours 6 O at 2.32 Å
Pb ×4; neighbours 6 O at 2.42 Å
O ×24; neighbours 1 O at 1.38 Å, 1 Cd at 2.32 Å, 1 Pb at 2.42 Å
Volume 112.0 Å³ per formula unit, formation energy -1.67 eV per formula unit
Same arrangement of atoms: FeSnO6